# Crystal structures (computed, from a machine-learned potential, ±0.05 eV per atom)

Li11Cr3Fe3O16
Space group P1 (No. 1), 33 atoms in the conventional cell
Cell: a = 5.787 Å, b = 5.787 Å, c = 9.794 Å, α = 83.56 °, β = 88.28 °, γ = 60.54 °
Li ×1 at 0.0232 0.8673 0.0149; neighbours 5 O at 1.91–2.41 Å
Li ×1 at 0.3975 0.7843 0.5623; neighbours 6 O at 1.94–2.48 Å
Li ×1 at 0.5854 0.7898 0.0345; neighbours 5 O at 1.99–2.28 Å
Li ×1 at 0.6717 0.6023 0.7948; neighbours 6 O at 1.98–2.14 Å
Li ×1 at 0.8025 0.7882 0.5678; neighbours 4 O at 1.88–2.14 Å
Li ×1 at 0.7993 0.3808 0.5633; neighbours 6 O at 1.89–2.46 Å
Li ×1 at 0.3272 0.3276 0.5376; neighbours 6 O at 2.05–2.27 Å
Li ×1 at 0.3126 0.3777 0.2834; neighbours 6 O at 2.02–2.09 Å
Li ×1 at 0.5320 0.3781 0.0189; neighbours 4 O at 1.99–2.11 Å
Li ×1 at 0.1117 0.2800 0.0542; neighbours 5 O at 1.99–2.42 Å
Li ×1 at 0.9923 0.0027 0.4833; neighbours 4 O at 1.79 Å
Cr ×1 at 0.1714 0.6048 0.7840; neighbours 6 O at 1.96–2.01 Å
Cr ×1 at 0.6729 0.1067 0.7869; neighbours 6 O at 1.84–2.01 Å
Cr ×1 at 0.8105 0.8754 0.2845; neighbours 6 O at 1.97–2.01 Å
Fe ×1 at 0.3162 0.8726 0.2843; neighbours 6 O at 1.84–2.10 Å
Fe ×1 at 0.8121 0.3794 0.2849; neighbours 6 O at 1.86–2.12 Å
Fe ×1 at 0.1788 0.1032 0.7852; neighbours 6 O at 1.98–2.07 Å
O ×1 at 0.8377 0.7734 0.8882; neighbours 2 Cr at 1.85–1.99 Å, 3 Li at 1.95–1.99 Å
O ×1 at 0.4703 0.0421 0.1792; neighbours 1 Fe at 1.84 Å, 1 Cr at 1.98 Å, 3 Li at 2.01–2.16 Å
O ×1 at 0.3289 0.7526 0.8996; neighbours 4 Li at 1.93–2.12 Å, 1 Cr at 1.97 Å, 1 Fe at 1.99 Å
O ×1 at 0.9725 0.0581 0.1700; neighbours 2 Li at 1.91–2.05 Å, 1 Cr at 1.97 Å, 2 Fe at 2.03–2.07 Å
O ×1 at 0.6596 0.6926 0.4118; neighbours 1 Cr at 2.00 Å, 3 Li at 2.00–2.04 Å, 2 Fe at 2.10 Å
O ×1 at 0.9500 0.5661 0.1780; neighbours 1 Fe at 1.86 Å, 1 Cr at 1.97 Å, 4 Li at 1.99–2.41 Å
O ×1 at 0.4925 0.5680 0.1825; neighbours 2 Fe at 1.87–1.93 Å, 3 Li at 1.99–2.06 Å
O ×1 at 0.1531 0.7074 0.3943; neighbours 4 Li at 1.81–2.41 Å, 1 Fe at 1.89 Å, 1 Cr at 2.01 Å
O ×1 at 0.8362 0.2314 0.8920; neighbours 1 Cr at 1.84 Å, 4 Li at 2.00–2.42 Å, 1 Fe at 2.04 Å
O ×1 at 0.4965 0.4491 0.6740; neighbours 4 Li at 1.92–2.10 Å, 2 Cr at 1.94–1.99 Å
O ×1 at 0.6744 0.1857 0.3936; neighbours 4 Li at 1.80–2.42 Å, 1 Fe at 1.89 Å, 1 Cr at 1.99 Å
O ×1 at 0.0120 0.4570 0.6720; neighbours 4 Li at 1.88–2.12 Å, 1 Cr at 1.96 Å, 1 Fe at 1.99 Å
O ×1 at 0.3476 0.2555 0.8980; neighbours 2 Cr at 1.98 Å, 2 Li at 1.99–2.01 Å, 1 Fe at 2.02 Å
O ×1 at 0.4992 0.9804 0.6719; neighbours 4 Li at 1.89–2.14 Å, 1 Cr at 1.95 Å, 1 Fe at 1.98 Å
O ×1 at 0.1416 0.1807 0.3926; neighbours 5 Li at 1.79–2.48 Å, 2 Fe at 1.94–1.98 Å
O ×1 at 0.9930 0.9614 0.6688; neighbours 4 Li at 1.81–2.31 Å, 2 Cr at 2.01 Å, 1 Fe at 2.07 Å
Volume 283.7 Å³ per formula unit, formation energy -67.22 eV per formula unit

Cd4RuN4
Space group C2/m (No. 12), 36 atoms in the conventional cell
Cell: a = 10.577 Å, b = 6.624 Å, c = 8.648 Å, β = 110.12 °
Cd ×4 at 0.8427 0.0000 0.7207; neighbours 3 N at 2.22 Å
Cd ×4 at 0.5000 0.7567 0.5000; neighbours 4 N at 2.33–2.38 Å
Cd ×8 at 0.4060 0.7363 0.1236; neighbours 3 N at 2.27–2.40 Å
Ru ×4 at 0.6912 0.0000 0.2764; neighbours 4 N at 1.83–1.90 Å
N ×8 at 0.6939 0.7744 0.1530; neighbours 1 Ru at 1.84 Å, 3 Cd at 2.22–2.34 Å
N ×4 at 0.8415 0.0000 0.4630; neighbours 1 Ru at 1.83 Å, 3 Cd at 2.23–2.33 Å
N ×4 at 0.5223 0.0000 0.3087; neighbours 1 Ru at 1.90 Å, 4 Cd at 2.38–2.40 Å
Volume 142.2 Å³ per formula unit, formation energy 5.58 eV per formula unit

Zr2N2O
Space group Pnma (No. 62), 20 atoms in the conventional cell
Cell: a = 13.580 Å, b = 3.087 Å, c = 5.507 Å
Zr ×4 at 0.0796 0.2500 0.1988; neighbours 3 O at 2.11–2.27 Å, 4 N at 2.28–2.30 Å
Zr ×4 at 0.1959 0.2500 0.7129; neighbours 6 N at 2.18–2.44 Å, 1 O at 2.35 Å
N ×4 at 0.1511 0.7500 0.4462; neighbours 5 Zr at 2.22–2.44 Å
N ×4 at 0.1713 0.7500 0.9891; neighbours 5 Zr at 2.18–2.30 Å
O ×4 at 0.0268 0.2500 0.8069; neighbours 4 Zr at 2.11–2.35 Å
Volume 57.7 Å³ per formula unit, formation energy -11.17 eV per formula unit

TbRh5Si3
Space group P6_3/m (No. 176), 54 atoms in the conventional cell
Cell: a = 15.437 Å, c = 3.842 Å
Tb ×6 at 0.9005 0.2934 0.7500; neighbours 6 Si at 3.03–3.06 Å, 12 Rh at 3.04–3.52 Å, 2 Tb at 3.84 Å
Si ×6 at 0.7607 0.3183 0.2500; neighbours 6 Rh at 2.39–2.50 Å, 2 Tb at 3.05 Å
Si ×6 at 0.1298 0.2491 0.7500; neighbours 7 Rh at 2.31–2.49 Å, 2 Tb at 3.06 Å
Si ×6 at 0.9380 0.5676 0.7500; neighbours 7 Rh at 2.34–2.47 Å, 2 Tb at 3.03 Å
Rh ×6 at 0.9249 0.4614 0.2500; neighbours 4 Si at 2.37–2.47 Å, 5 Rh at 2.73–2.84 Å, 3 Tb at 3.10–3.37 Å
Rh ×6 at 0.4134 0.2612 0.2500; neighbours 4 Si at 2.38–2.47 Å, 5 Rh at 2.73–2.85 Å, 3 Tb at 3.04–3.37 Å
Rh ×6 at 0.2238 0.5708 0.2500; neighbours 5 Si at 2.34–2.50 Å, 6 Rh at 2.76–2.85 Å, 2 Tb at 3.41–3.48 Å
Rh ×6 at 0.0281 0.8902 0.2500; neighbours 3 Si at 2.31–2.49 Å, 9 Rh at 2.69–3.38 Å, 1 Tb at 3.52 Å
Rh ×6 at 0.7740 0.0438 0.7500; neighbours 4 Si at 2.36–2.44 Å, 5 Rh at 2.69–2.88 Å, 3 Tb at 3.09–3.34 Å
Volume 132.2 Å³ per formula unit, formation energy -8.69 eV per formula unit

RbMg14Al
Space group Amm2 (No. 38), 32 atoms in the conventional cell
Cell: a = 10.497 Å, b = 6.562 Å, c = 11.337 Å
Rb ×2 at 0.5000 0.0000 0.6841; neighbours 14 Mg at 3.24–4.41 Å, 2 Al at 3.31 Å
Mg ×2 at 0.0000 0.5000 0.6646; neighbours 12 Mg at 3.15–3.34 Å
Mg ×2 at 0.0000 0.0000 0.6632; neighbours 12 Mg at 3.13–3.31 Å
Mg ×4 at 0.5000 0.2506 0.9306; neighbours 1 Al at 2.96 Å, 8 Mg at 3.18–3.44 Å, 2 Rb at 3.24–3.31 Å
Mg ×4 at 0.0000 0.2596 0.9136; neighbours 12 Mg at 3.07–3.41 Å
Mg ×8 at 0.2410 0.2442 0.0798; neighbours 10 Mg at 3.15–3.39 Å, 1 Al at 3.25 Å, 1 Rb at 3.41 Å
Mg ×4 at 0.2653 0.5000 0.8272; neighbours 11 Mg at 3.18–3.35 Å, 1 Al at 3.20 Å, 2 Rb at 4.41 Å
Mg ×4 at 0.2299 0.0000 0.8389; neighbours 11 Mg at 3.07–3.44 Å, 1 Rb at 3.33 Å
Al ×2 at 0.5000 0.5000 0.6476; neighbours 8 Mg at 2.96–3.25 Å, 2 Rb at 3.31 Å
Volume 390.5 Å³ per formula unit, formation energy 2.27 eV per formula unit

CeRu2RhB2
Space group Cmmm (No. 65), 12 atoms in the conventional cell
Cell: a = 5.575 Å, b = 9.394 Å, c = 2.998 Å
Ce ×2 at 0.5000 0.0000 0.5000; neighbours 2 Ce at 3.00 Å, 6 B at 3.08–3.22 Å, 8 Ru at 3.12 Å, 4 Rh at 3.16 Å
B ×4 at 0.0000 0.8276 0.5000; neighbours 4 Ru at 2.17 Å, 2 Rh at 2.21 Å, 3 Ce at 3.08–3.22 Å
Ru ×4 at 0.7500 0.7500 0.0000; neighbours 4 B at 2.17 Å, 2 Rh at 2.73 Å, 4 Ru at 2.79–3.00 Å, 4 Ce at 3.12 Å
Rh ×2 at 0.0000 0.0000 0.0000; neighbours 4 B at 2.21 Å, 4 Ru at 2.73 Å, 2 Rh at 3.00 Å, 4 Ce at 3.16 Å
Volume 78.5 Å³ per formula unit, formation energy -3.52 eV per formula unit